Crystal structures (computed, machine-learned potential, ±0.05 eV/atom)

### Y2MnSi2
Space group C2/m (No. 12), 10 atoms in the conventional cell
Cell: a = 7.254 Å, b = 3.721 Å, c = 7.836 Å, β = 92.04 °
Y ×4 at 0.3533 0.5000 0.6919; neighbours 4 Si at 2.84–3.14 Å, 3 Mn at 3.20–3.58 Å, 9 Y at 3.72–4.08 Å
Mn ×2 at 0.5000 0.0000 0.0000; neighbours 6 Si at 2.39–2.40 Å, 6 Y at 3.20–3.58 Å, 2 Mn at 3.72 Å
Si ×4 at 0.3177 0.5000 0.0897; neighbours 3 Mn at 2.39–2.40 Å, 2 Si at 2.51 Å, 4 Y at 2.84–3.14 Å
Volume 105.7 Å³ per formula unit, formation energy -0.432 eV/atom

### SiO2
Space group Ia-3d (No. 230), 288 atoms in the conventional cell
Cell: a = 15.330 Å
Si ×96 at 0.8526 0.0220 0.4143; neighbours 4 O at 1.60–1.65 Å
O ×96 at 0.9471 0.0098 0.3653; neighbours 2 Si at 1.64 Å
O ×48 at 0.7625 0.9875 0.3750; neighbours 2 Si at 1.60 Å
O ×48 at 0.8276 0.1250 0.4224; neighbours 2 Si at 1.63 Å
Volume 37.5 Å³ per formula unit, formation energy -2.873 eV/atom

### Li3V3SbO8
Space group C2/m (No. 12), 30 atoms in the conventional cell
Cell: a = 10.304 Å, b = 6.035 Å, c = 5.970 Å, β = 125.20 °
Li ×2 at 0.0000 0.0000 0.0000; neighbours 6 O at 2.12–2.14 Å
Li ×4 at 0.2500 0.2500 0.5000; neighbours 6 O at 2.15–2.24 Å
V ×2 at 0.0000 0.5000 0.5000; neighbours 6 O at 2.10 Å
V ×4 at 0.2500 0.7500 0.0000; neighbours 6 O at 2.01–2.10 Å
Sb ×2 at 0.0000 0.0000 0.5000; neighbours 6 O at 1.97 Å
O ×4 at 0.7514 0.5000 0.2234; neighbours 3 V at 2.01–2.10 Å, 3 Li at 2.12–2.24 Å
O ×4 at 0.2658 0.5000 0.2594; neighbours 1 Sb at 1.97 Å, 2 V at 2.10 Å, 2 Li at 2.15 Å
O ×8 at 0.0077 0.2339 0.7378; neighbours 1 Sb at 1.97 Å, 2 V at 2.05–2.11 Å, 2 Li at 2.14–2.18 Å
Volume 151.7 Å³ per formula unit, formation energy -2.243 eV/atom

### NdH5CPO7
Space group P-1 (No. 2), 30 atoms in the conventional cell
Cell: a = 6.612 Å, b = 6.998 Å, c = 7.564 Å, α = 109.90 °, β = 94.28 °, γ = 90.47 °
Nd ×2 at 0.8692 0.7748 0.0637; neighbours 8 O at 2.37–2.52 Å
P ×2 at 0.3283 0.7479 0.9797; neighbours 1 H at 1.39 Å, 3 O at 1.51–1.54 Å
H ×2 at 0.4427 0.8388 0.5587; neighbours 1 O at 0.97 Å
H ×2 at 0.7156 0.6674 0.6309; neighbours 1 O at 0.98 Å
H ×2 at 0.5320 0.7615 0.3662; neighbours 1 O at 0.97 Å
H ×2 at 0.8293 0.4823 0.6662; neighbours 1 O at 0.97 Å
H ×2 at 0.6138 0.2844 0.2007; neighbours 1 P at 1.39 Å
C ×2 at 0.0667 0.9108 0.5012; neighbours 2 O at 1.25 Å, 1 C at 1.54 Å
O ×2 at 0.8195 0.4265 0.0322; neighbours 1 P at 1.53 Å, 2 Nd at 2.38–2.51 Å
O ×2 at 0.8266 0.0688 0.3499; neighbours 1 C at 1.25 Å, 1 Nd at 2.46 Å
O ×2 at 0.5192 0.7644 0.1076; neighbours 1 P at 1.51 Å, 1 Nd at 2.37 Å
O ×2 at 0.5612 0.7768 0.4979; neighbours 2 H at 0.97 Å
O ×2 at 0.2035 0.3755 0.2764; neighbours 2 H at 0.97 Å, 1 Nd at 2.43 Å
O ×2 at 0.9420 0.2406 0.6477; neighbours 1 C at 1.25 Å, 1 Nd at 2.47 Å
O ×2 at 0.2011 0.9392 0.0375; neighbours 1 P at 1.54 Å, 2 Nd at 2.41–2.52 Å
Volume 164.0 Å³ per formula unit, formation energy -1.857 eV/atom


Crystal structures (±3 kJ/mol per atom)

Fe2MoC10Se2O10
Space group P-1 (No. 2), 50 atoms in the conventional cell
Cell: a = 6.614 Å, b = 9.262 Å, c = 13.323 Å, α = 81.12 °, β = 82.60 °, γ = 84.99 °
Fe ×2; neighbours 3 C at 1.78–1.81 Å, 2 Se at 2.36 Å
Fe ×2; neighbours 3 C at 1.79 Å, 2 Se at 2.37 Å
Mo ×2; neighbours 4 C at 2.03 Å, 2 Se at 2.54 Å
C ×2; neighbours 1 O at 1.14 Å, 1 Fe at 1.80 Å
C ×2; neighbours 1 O at 1.14 Å, 1 Mo at 2.04 Å
C ×2; neighbours 1 O at 1.14 Å, 1 Mo at 2.05 Å
C ×2; neighbours 1 O at 1.14 Å, 1 Fe at 1.81 Å
C ×2; neighbours 1 O at 1.14 Å, 1 Fe at 1.80 Å
C ×2; neighbours 1 O at 1.14 Å, 1 Fe at 1.80 Å
C ×2; neighbours 1 O at 1.14 Å, 1 Mo at 2.05 Å
C ×2; neighbours 1 O at 1.14 Å, 1 Fe at 1.78 Å
C ×2; neighbours 1 O at 1.14 Å, 1 Fe at 1.79 Å
C ×2; neighbours 1 O at 1.14 Å, 1 Mo at 2.03 Å
Se ×2; neighbours 2 Fe at 2.37 Å, 1 Mo at 2.54 Å
Se ×2; neighbours 2 Fe at 2.36 Å, 1 Mo at 2.54 Å
O ×2; neighbours 1 C at 1.14 Å
O ×2; neighbours 1 C at 1.14 Å
O ×2; neighbours 1 C at 1.14 Å
O ×2; neighbours 1 C at 1.14 Å
O ×2; neighbours 1 C at 1.14 Å
O ×2; neighbours 1 C at 1.14 Å
O ×2; neighbours 1 C at 1.14 Å
O ×2; neighbours 1 C at 1.14 Å
O ×2; neighbours 1 C at 1.14 Å
O ×2; neighbours 1 C at 1.14 Å
Volume 398.9 Å³ per formula unit, formation energy -1757 kJ/mol

---

Sm2Ge2O7
Space group C2/m (No. 12), 22 atoms in the conventional cell
Cell: a = 7.170 Å, b = 9.281 Å, c = 4.927 Å, β = 101.50 °
Sm ×4; neighbours 6 O at 2.30–2.36 Å
Ge ×4; neighbours 4 O at 1.74–1.75 Å
O ×8; neighbours 1 Ge at 1.74 Å, 2 Sm at 2.30–2.36 Å
O ×4; neighbours 1 Ge at 1.74 Å, 2 Sm at 2.32 Å
O ×2; neighbours 2 Ge at 1.75 Å
Volume 160.6 Å³ per formula unit, formation energy -3067 kJ/mol

---

Sr12Co10O27
Space group P1 (No. 1), 49 atoms in the conventional cell
Cell: a = 9.335 Å, b = 9.400 Å, c = 9.939 Å, α = 90.39 °, β = 117.74 °, γ = 119.61 °
Sr ×1; neighbours 9 O at 2.48–3.00 Å
Sr ×1; neighbours 9 O at 2.46–3.01 Å
Sr ×1; neighbours 8 O at 2.42–3.06 Å
Sr ×1; neighbours 8 O at 2.41–2.89 Å
Sr ×1; neighbours 9 O at 2.48–3.09 Å
Sr ×1; neighbours 9 O at 2.46–3.04 Å
Sr ×1; neighbours 9 O at 2.48–2.81 Å
Sr ×1; neighbours 8 O at 2.47–3.10 Å
Sr ×1; neighbours 8 O at 2.41–3.12 Å
Sr ×1; neighbours 8 O at 2.42–3.08 Å
Sr ×1; neighbours 8 O at 2.45–3.00 Å
Sr ×1; neighbours 9 O at 2.48–2.99 Å
Co ×1; neighbours 5 O at 1.84–2.06 Å, 1 Co at 2.47 Å
Co ×1; neighbours 6 O at 1.90–1.94 Å, 2 Co at 2.43–2.47 Å
Co ×1; neighbours 6 O at 1.90–1.93 Å, 2 Co at 2.43 Å
Co ×1; neighbours 6 O at 1.90–1.97 Å, 2 Co at 2.35–2.44 Å
Co ×1; neighbours 4 O at 1.80–1.96 Å, 1 Co at 2.35 Å
Co ×1; neighbours 4 O at 1.81–1.95 Å, 1 Co at 2.35 Å
Co ×1; neighbours 6 O at 1.90–1.96 Å, 2 Co at 2.35–2.44 Å
Co ×1; neighbours 6 O at 1.89–1.93 Å, 2 Co at 2.43 Å
Co ×1; neighbours 6 O at 1.90–1.94 Å, 2 Co at 2.43–2.49 Å
Co ×1; neighbours 5 O at 1.84–2.05 Å, 1 Co at 2.49 Å
O ×1; neighbours 2 Co at 1.91 Å, 4 Sr at 2.42–3.00 Å
O ×1; neighbours 2 Co at 1.87–1.91 Å, 4 Sr at 2.48–3.00 Å
O ×1; neighbours 2 Co at 1.90–1.94 Å, 4 Sr at 2.48–3.06 Å
O ×1; neighbours 2 Co at 1.91–1.94 Å, 4 Sr at 2.52–2.70 Å
O ×1; neighbours 2 Co at 1.91–2.06 Å, 4 Sr at 2.41–3.09 Å
O ×1; neighbours 2 Co at 1.93 Å, 4 Sr at 2.51–2.68 Å
O ×1; neighbours 2 Co at 1.92 Å, 4 Sr at 2.52–2.67 Å
O ×1; neighbours 2 Co at 1.93 Å, 4 Sr at 2.54–2.70 Å
O ×1; neighbours 2 Co at 1.90–1.92 Å, 4 Sr at 2.50–2.66 Å
O ×1; neighbours 2 Co at 1.91 Å, 4 Sr at 2.52–2.66 Å
O ×1; neighbours 2 Co at 1.90–1.96 Å, 4 Sr at 2.46–2.89 Å
O ×1; neighbours 2 Co at 1.84–1.86 Å, 2 Sr at 2.55–2.57 Å
O ×1; neighbours 2 Co at 1.87–1.97 Å, 4 Sr at 2.47–3.04 Å
O ×1; neighbours 2 Co at 1.90–1.95 Å, 4 Sr at 2.48–2.81 Å
O ×1; neighbours 2 Co at 1.84–1.86 Å, 2 Sr at 2.55–2.57 Å
O ×1; neighbours 2 Co at 1.88–1.96 Å, 4 Sr at 2.45–3.12 Å
O ×1; neighbours 2 Co at 1.92 Å, 4 Sr at 2.53–2.63 Å
O ×1; neighbours 2 Co at 1.89–1.91 Å, 4 Sr at 2.50–2.66 Å
O ×1; neighbours 2 Co at 1.93 Å, 4 Sr at 2.55–2.72 Å
O ×1; neighbours 2 Co at 1.92 Å, 4 Sr at 2.51–2.73 Å
O ×1; neighbours 2 Co at 1.91–1.94 Å, 4 Sr at 2.51–2.68 Å
O ×1; neighbours 2 Co at 1.91–2.05 Å, 4 Sr at 2.41–3.10 Å
O ×1; neighbours 2 Co at 1.92–1.94 Å, 4 Sr at 2.51–2.69 Å
O ×1; neighbours 2 Co at 1.90–1.94 Å, 4 Sr at 2.46–3.08 Å
O ×1; neighbours 2 Co at 1.80 Å, 2 Sr at 2.66–2.72 Å
O ×1; neighbours 2 Co at 1.88–1.91 Å, 4 Sr at 2.48–3.01 Å
O ×1; neighbours 2 Co at 1.91 Å, 4 Sr at 2.42–2.99 Å
Volume 638.5 Å³ per formula unit, formation energy -10503 kJ/mol

---

Na2PtO3
Space group C2/c (No. 15), 24 atoms in the conventional cell
Cell: a = 5.660 Å, b = 9.275 Å, c = 5.330 Å, β = 111.47 °
Na ×4; neighbours 6 O at 2.18–2.52 Å
Na ×4; neighbours 6 O at 2.27–2.33 Å
Pt ×4; neighbours 6 O at 2.01–2.17 Å
O ×8; neighbours 2 Pt at 2.01–2.04 Å, 4 Na at 2.24–2.52 Å
O ×4; neighbours 2 Pt at 2.17 Å, 4 Na at 2.18–2.27 Å
Volume 65.1 Å³ per formula unit, formation energy -689 kJ/mol

---

Eu5SiCl6O4
Space group C2/c (No. 15), 64 atoms in the conventional cell
Cell: a = 8.869 Å, b = 13.875 Å, c = 11.076 Å, β = 103.54 °
Eu ×8; neighbours 2 O at 2.48–2.52 Å, 7 Cl at 2.92–3.30 Å
Eu ×4; neighbours 2 O at 2.47 Å, 6 Cl at 2.84–3.19 Å
Eu ×8; neighbours 3 O at 2.42–2.70 Å, 6 Cl at 2.91–3.58 Å
Si ×4; neighbours 4 O at 1.62 Å
Cl ×8; neighbours 5 Eu at 2.84–3.30 Å
Cl ×4; neighbours 4 Eu at 3.03–3.10 Å
Cl ×8; neighbours 6 Eu at 2.92–3.58 Å
Cl ×4; neighbours 6 Eu at 3.02–3.22 Å
O ×8; neighbours 1 Si at 1.62 Å, 3 Eu at 2.42–2.70 Å
O ×8; neighbours 1 Si at 1.64 Å, 3 Eu at 2.47–2.51 Å
Volume 331.3 Å³ per formula unit, formation energy -4788 kJ/mol

---

LiCo2P3O12
Space group P-1 (No. 2), 36 atoms in the conventional cell
Cell: a = 7.916 Å, b = 9.097 Å, c = 9.298 Å, α = 93.78 °, β = 113.67 °, γ = 115.08 °
Li ×2; neighbours 4 O at 1.84–2.07 Å
Co ×2; neighbours 4 O at 1.83–1.94 Å, 1 P at 2.24 Å
Co ×2; neighbours 5 O at 1.91–2.10 Å
P ×2; neighbours 4 O at 1.50–1.59 Å
P ×2; neighbours 3 O at 1.48–1.62 Å, 1 Co at 2.24 Å
P ×2; neighbours 4 O at 1.47–1.71 Å
O ×2; neighbours 1 O at 1.33 Å, 1 Co at 2.10 Å
O ×2; neighbours 1 P at 1.59 Å, 1 Co at 1.83 Å
O ×2; neighbours 1 O at 1.56 Å, 1 P at 1.62 Å
O ×2; neighbours 1 P at 1.50 Å, 1 Co at 1.91 Å
O ×2; neighbours 1 P at 1.52 Å, 1 Co at 1.94 Å
O ×2; neighbours 1 P at 1.52 Å, 1 Co at 1.92 Å, 1 Li at 2.07 Å
O ×2; neighbours 1 P at 1.48 Å, 1 Co at 1.98 Å
O ×2; neighbours 1 O at 1.56 Å, 1 P at 1.62 Å, 1 Li at 2.02 Å
O ×2; neighbours 1 P at 1.52 Å, 2 Co at 2.00–2.07 Å
O ×2; neighbours 1 P at 1.56 Å, 1 Li at 1.88 Å, 1 Co at 1.93 Å
O ×2; neighbours 1 O at 1.33 Å, 1 P at 1.71 Å
O ×2; neighbours 1 P at 1.47 Å, 1 Li at 1.84 Å
Volume 266.3 Å³ per formula unit, formation energy -2718 kJ/mol